# Solid-state reactions, energies at 0 K (calculated)

2 Al2Te3 + 3 ZrBr4 ⟶ 4 AlBr3 + 3 ZrTe2   −58 ± 17 kcal/mol
3 BaBr2 + 2 ScCl3 ⟶ 3 BaCl2 + 2 ScBr3   30 ± 3 kcal/mol
2 ZnCl2 + HfTe2 ⟶ 2 ZnTe + HfCl4   −26 ± 6 kcal/mol

---

# Mixtures of solids and their lowest-energy products at 0 K

8 Al2Te3 + Hg → 2 Al7Te10 + HgAl2Te4   -6 ± 150 kJ/mol
3 CuBr2 + 2 Y → 3 Cu + 2 YBr3   -1295 ± 20 kJ/mol
NiS + Li2S: no products of lower energy found
2 Dy2Te3 + 3 CuTe → DyTe3 + 3 DyCuTe2   -25 ± 50 kJ/mol
CaI2 + 2 K → Ca + 2 KI   -120 ± 10 kJ/mol
HBr + CsBr: no products of lower energy found
3 PtF4 + 2 W → 3 Pt + 2 WF6   -1775 ± 30 kJ/mol
2 AsI3 + 3 Eu → 2 As + 3 EuI2   -1530 ± 20 kJ/mol

---

# Solid-state reactions, energies at 0 K

Al2Te3 + Y2O3 = Al2O3 + Y2Te3
Formation energies (kJ/mol): Al2Te3 -273; Y2O3 -1924; Al2O3 -1685; Y2Te3 -812.
ΔE = 1×(-1685) + 1×(-812) − 1×(-273) − 1×(-1924) = -300 ± 30 kJ/mol

Sc2Se3 + Nd2O3 = Sc2O3 + Nd2Se3
Formation energies (kJ/mol): Sc2Se3 -950; Nd2O3 -1807; Sc2O3 -1923; Nd2Se3 -1064.
ΔE = 1×(-1923) + 1×(-1064) − 1×(-950) − 1×(-1807) = -230 ± 30 kJ/mol

---

# Mixtures of solids and their lowest-energy products at 0 K

Al2Te3 + MgTe: no products of lower energy found
CeS2 + Dy → CeS + DyS   −69 ± 3 kcal/mol
28 PtI4 + 28 Ti → 4 PtI3 + 25 TiI4 + 3 TiPt8   −2232 ± 18 kcal/mol
SnBr4 + Fe → FeBr2 + SnBr2   −25 ± 3 kcal/mol
YCl3 + CCl4: no products of lower energy found
6 PuS2 + 2 SnS → S + 3 Pu2S3 + 2 SnS2   −26 ± 40 kcal/mol
RuF4 + SmF3: no products of lower energy found
TiSe2 + Rh2Se3: no products of lower energy found
Ho2O3 + OsO2: no products of lower energy found
LiF + PbF4: no products of lower energy found